Relaxed crystal structures (calculated, ±1.2 kcal/mol per atom)

### PmRh2Cd
Space group Fm-3m (No. 225), 16 atoms in the conventional cell
Cell: a = 6.615 Å
Pm ×4 at 0.0000 0.5000 0.0000; neighbours 8 Rh at 2.86 Å, 6 Cd at 3.31 Å, 12 Pm at 4.68 Å
Cd ×4 at 0.0000 0.0000 0.0000; neighbours 8 Rh at 2.86 Å, 6 Pm at 3.31 Å
Rh ×8 at 0.7500 0.2500 0.2500; neighbours 4 Cd at 2.86 Å, 4 Pm at 2.86 Å, 6 Rh at 3.31 Å
Volume 72.4 Å³ per formula unit, formation energy -49 kcal/mol
Same arrangement of atoms: YLuRu2, HoRh2Ga, TmPd2Sb, TbRh2In

### Li3Ni5OF11
Space group P1 (No. 1), 20 atoms in the conventional cell
Cell: a = 5.069 Å, b = 5.410 Å, c = 8.771 Å, α = 74.50 °, β = 89.53 °, γ = 62.49 °
Li ×1 at 0.7052 0.5848 0.5717; neighbours 6 F at 1.88–2.22 Å
Li ×1 at 0.7817 0.4361 0.9329; neighbours 5 F at 1.94–2.30 Å, 1 O at 2.03 Å
Li ×1 at 0.2937 0.4180 0.4435; neighbours 6 F at 1.88–2.30 Å
Ni ×1 at 0.2428 0.5558 0.0713; neighbours 1 O at 1.89 Å, 5 F at 2.01–2.12 Å
Ni ×1 at 0.5232 0.9366 0.1698; neighbours 1 O at 1.90 Å, 5 F at 1.99–2.13 Å
Ni ×1 at 0.0075 0.9808 0.6688; neighbours 6 F at 1.97–2.02 Å
Ni ×1 at 0.9834 0.0361 0.3275; neighbours 6 F at 1.98–2.02 Å
Ni ×1 at 0.4740 0.0210 0.8340; neighbours 1 O at 1.93 Å, 5 F at 2.01–2.11 Å
O ×1 at 0.4838 0.7428 0.0274; neighbours 3 Ni at 1.89–1.93 Å, 1 Li at 2.03 Å
F ×1 at 0.4502 0.7684 0.7082; neighbours 2 Li at 1.88–2.30 Å, 2 Ni at 1.97–2.01 Å
F ×1 at 0.9716 0.7567 0.2177; neighbours 3 Ni at 2.01 Å, 1 Li at 2.30 Å
F ×1 at 0.4256 0.7527 0.3752; neighbours 2 Li at 1.95–2.15 Å, 2 Ni at 1.99–2.01 Å
F ×1 at 0.0761 0.2517 0.1293; neighbours 1 Li at 1.98 Å, 3 Ni at 2.00–2.12 Å
F ×1 at 0.0188 0.2573 0.4655; neighbours 2 Li at 1.94–2.19 Å, 2 Ni at 1.98–2.02 Å
F ×1 at 0.5338 0.2444 0.9710; neighbours 1 Li at 1.94 Å, 3 Ni at 2.03–2.09 Å
F ×1 at 0.9618 0.7649 0.5266; neighbours 2 Li at 1.94–2.16 Å, 2 Ni at 2.00 Å
F ×1 at 0.9434 0.7532 0.8705; neighbours 3 Ni at 1.99–2.11 Å, 1 Li at 2.17 Å
F ×1 at 0.5639 0.2419 0.6329; neighbours 2 Li at 1.88–2.22 Å, 2 Ni at 2.00–2.03 Å
F ×1 at 0.5343 0.2396 0.2798; neighbours 3 Ni at 2.01–2.13 Å, 1 Li at 2.03 Å
F ×1 at 0.0252 0.2574 0.7764; neighbours 2 Li at 1.98–2.17 Å, 2 Ni at 2.00 Å
Volume 203.7 Å³ per formula unit, formation energy -1100 kcal/mol

### LiMn3O2F6
Space group P-1 (No. 2), 24 atoms in the conventional cell
Cell: a = 4.648 Å, b = 5.453 Å, c = 10.131 Å, α = 95.06 °, β = 91.13 °, γ = 90.53 °
Li ×1 at 0.0000 0.0000 0.0000; neighbours 6 F at 1.87–2.04 Å
Li ×1 at 0.5000 0.0000 0.5000; neighbours 6 F at 1.94–2.13 Å
Mn ×1 at 0.5000 0.5000 0.0000; neighbours 4 F at 1.90–2.11 Å, 2 O at 1.92 Å
Mn ×2 at 0.9775 0.7220 0.2478; neighbours 2 O at 1.82–1.95 Å, 4 F at 1.89–2.10 Å
Mn ×2 at 0.4771 0.2507 0.2487; neighbours 2 O at 1.85–2.09 Å, 4 F at 1.89–2.16 Å
Mn ×1 at 0.0000 0.5000 0.5000; neighbours 2 O at 1.88 Å, 4 F at 1.93–2.09 Å
O ×2 at 0.6703 0.5011 0.1739; neighbours 3 Mn at 1.85–1.95 Å
O ×2 at 0.1627 0.4852 0.3313; neighbours 3 Mn at 1.82–2.09 Å
F ×2 at 0.1989 0.7025 0.0689; neighbours 2 Mn at 1.90–2.10 Å, 1 Li at 2.04 Å
F ×2 at 0.2907 0.2045 0.0807; neighbours 1 Li at 1.87 Å, 2 Mn at 1.89–2.11 Å
F ×2 at 0.7919 0.9866 0.1742; neighbours 2 Mn at 1.89–2.16 Å, 1 Li at 2.04 Å
F ×2 at 0.2850 0.9719 0.3120; neighbours 2 Mn at 1.92–2.02 Å, 1 Li at 2.13 Å
F ×2 at 0.7990 0.7767 0.4371; neighbours 2 Mn at 1.93–2.10 Å, 1 Li at 1.94 Å
F ×2 at 0.6755 0.2676 0.4141; neighbours 2 Mn at 1.89–2.09 Å, 1 Li at 1.94 Å
Volume 127.8 Å³ per formula unit, formation energy -728 kcal/mol

### MgFeO2
Space group P-1 (No. 2), 16 atoms in the conventional cell
Cell: a = 2.985 Å, b = 7.332 Å, c = 7.385 Å, α = 108.62 °, β = 90.42 °, γ = 90.38 °
Mg ×2 at 0.7567 0.3103 0.9401; neighbours 6 O at 2.09–2.11 Å
Mg ×2 at 0.7579 0.0635 0.1848; neighbours 6 O at 2.08–2.13 Å
Fe ×2 at 0.7318 0.5576 0.6882; neighbours 6 O at 2.06–2.20 Å
Fe ×2 at 0.2589 0.1873 0.5645; neighbours 6 O at 2.05–2.21 Å
O ×2 at 0.7399 0.5608 0.1786; neighbours 3 Fe at 2.06–2.18 Å, 3 Mg at 2.09 Å
O ×2 at 0.2052 0.6941 0.5699; neighbours 5 Fe at 2.05–2.20 Å, 1 Mg at 2.10 Å
O ×2 at 0.7447 0.8167 0.9414; neighbours 5 Mg at 2.09 Å, 1 Fe at 2.20 Å
O ×2 at 0.7309 0.0655 0.6961; neighbours 3 Fe at 2.07–2.21 Å, 3 Mg at 2.08–2.13 Å
Volume 38.3 Å³ per formula unit, formation energy -207 kcal/mol